# Crystal structures (calculated, from a machine-learned potential, ±1.2 kcal/mol per atom)

### Ho2ZnHg
Space group Fm-3m (No. 225), 16 atoms in the conventional cell
Cell: a = 7.179 Å
Ho ×8 at 0.7500 0.7500 0.2500; neighbours 4 Hg at 3.11 Å, 4 Zn at 3.11 Å, 6 Ho at 3.59 Å
Zn ×4 at 0.5000 0.5000 0.0000; neighbours 8 Ho at 3.11 Å
Hg ×4 at 0.0000 0.0000 0.5000; neighbours 8 Ho at 3.11 Å
Volume 92.5 Å³ per formula unit, formation energy -47 kcal/mol
Same arrangement of atoms: LiSr2Ga, LiLu2Ir, Sr2CdGa, Y2AgPb

---

### Hg4I7
Space group P1 (No. 1), 11 atoms in the conventional cell
Cell: a = 5.757 Å, b = 9.166 Å, c = 9.360 Å, α = 88.81 °, β = 88.03 °, γ = 89.46 °
Hg ×1 at 0.8291 0.6833 0.0014; neighbours 4 I at 2.64–3.34 Å
Hg ×1 at 0.9929 0.0178 0.4306; neighbours 6 I at 2.87–3.65 Å
Hg ×1 at 0.2772 0.0029 0.7529; neighbours 4 I at 2.76–2.89 Å
Hg ×1 at 0.7776 0.2579 0.9954; neighbours 4 I at 2.68–2.85 Å
I ×1 at 0.0136 0.7506 0.7247; neighbours 3 Hg at 2.80–3.65 Å
I ×1 at 0.0381 0.2873 0.2248; neighbours 2 Hg at 2.68–3.11 Å
I ×1 at 0.4961 0.0069 0.4702; neighbours 3 Hg at 2.87–2.93 Å
I ×1 at 0.4796 0.4983 0.9355; neighbours 2 Hg at 2.74–2.84 Å
I ×1 at 0.5191 0.9934 0.0029; neighbours 3 Hg at 2.76–3.34 Å
I ×1 at 0.0540 0.7382 0.2348; neighbours 2 Hg at 2.64–3.19 Å
I ×1 at 0.0227 0.2634 0.7270; neighbours 3 Hg at 2.80–3.62 Å
Volume 493.5 Å³ per formula unit, formation energy -59 kcal/mol

---

### HgI2
Space group I4_1/acd (No. 142), 96 atoms in the conventional cell, origin choice 2
Cell: a = 12.284 Å, c = 24.624 Å
Hg ×32 at 0.6258 0.6246 0.9378; neighbours 4 I at 2.78–2.80 Å
I ×16 at 0.2297 0.5000 0.7500; neighbours 2 Hg at 2.80 Å
I ×32 at 0.9984 0.4834 0.6247; neighbours 2 Hg at 2.78–2.80 Å
I ×16 at 0.5000 0.7500 0.7417; neighbours 2 Hg at 2.79 Å
Volume 116.1 Å³ per formula unit, formation energy -25 kcal/mol
Same arrangement of atoms: ZnBr2, ZnI2

---

### HgI2
Space group P4_2/nmc (No. 137), 24 atoms in the conventional cell, origin choice 2
Cell: a = 8.724 Å, c = 12.232 Å
Hg ×8 at 0.4993 0.2500 0.1245; neighbours 4 I at 2.79 Å
I ×4 at 0.2500 0.7500 0.0168; neighbours 2 Hg at 2.79 Å
I ×4 at 0.7500 0.7500 0.5195; neighbours 2 Hg at 2.80 Å
I ×8 at 0.4839 0.5161 0.2500; neighbours 2 Hg at 2.79 Å
Volume 116.4 Å³ per formula unit, formation energy -25 kcal/mol